## Lowest-energy products of mixtures of solids, 0 K (computed)

6 Cs2Te + 3 MoTe2 → Cs5Te3 + 6 CsTe + CsMo3Te3   -39 ± 19 kcal/mol
3 HfCl4 + 4 Dy → 3 Hf + 4 DyCl3   -249 ± 9 kcal/mol
SrSe + Sm: no products of lower energy found
AuF3 + 3 Li → Au + 3 LiF   -356 ± 3 kcal/mol
Ho2Se3 + Sc2Se3: no products of lower energy found
Lu2S3 + K2S → 2 KLuS2   -43 ± 4 kcal/mol
3 RuSe2 + 4 Lu → 3 Ru + 2 Lu2Se3   -372 ± 11 kcal/mol
CeF3 + VF5 → CeF4 + VF4   -18 ± 1.7 kcal/mol
PCl3 + HgCl2: no products of lower energy found
Sc2O3 + Tl: no products of lower energy found


Tl2Te + BaTe: no products of lower energy found
GeSe2 + 2 Zn ⟶ Ge + 2 ZnSe   -263 ± 18 kJ/mol
9 ZrTe2 + 12 Dy ⟶ 12 DyTe + 2 Zr2Te + Zr5Te4   -2296 ± 140 kJ/mol
3 EuCl3 + Bi ⟶ BiCl3 + 3 EuCl2   -80 ± 20 kJ/mol
Yb2Se3 + Dy2Se3: no products of lower energy found
NbF5 + NdF3: no products of lower energy found


2 USe3 + 3 Mn -> 3 MnSe + U2Se3
Formation energies (kcal/mol): USe3 -115; Mn 0; MnSe -44; U2Se3 -192.
ΔE = 3×(-44) + 1×(-192) − 2×(-115) − 3×(0) = -94 ± 10 kcal/mol

2 Re2O7 + 7 Mo -> 4 Re + 7 MoO2
Formation energies (kcal/mol): Re2O7 -307.55; Mo 0.00; Re 0.00; MoO2 -140.54.
ΔE = 4×(0.00) + 7×(-140.54) − 2×(-307.55) − 7×(0.00) ≈ -369 ± 11 kcal/mol

MnBr2 + BaBr2: no products of lower energy found

AcCl3 + Be: no products of lower energy found

As2O5 + P2O5 -> 2 AsPO5
Formation energies (kcal/mol): As2O5 -218; P2O5 -364; AsPO5 -304.
ΔE = 2×(-304) − 1×(-218) − 1×(-364) = -26 ± 5 kcal/mol

3 UCl6 + 6 Eu -> U + 6 EuCl2 + 2 UCl3
Formation energies (kcal/mol): UCl6 -261.1; Eu 0.0; U 0.0; EuCl2 -197.3; UCl3 -211.3.
ΔE = 1×(0.0) + 6×(-197.3) + 2×(-211.3) − 3×(-261.1) − 6×(0.0) ≈ -823 ± 12 kcal/mol

ZnS + Er2S3: no products of lower energy found

2 Np2S5 + 3 Cr -> Cr3S4 + 2 Np2S3
Formation energies (kcal/mol): Np2S5 -251.8; Cr 0.0; Cr3S4 -144.3; Np2S3 -236.2.
ΔE = 1×(-144.3) + 2×(-236.2) − 2×(-251.8) − 3×(0.0) ≈ -113 ± 30 kcal/mol


Y2Te3 + Sb2Te3: no products of lower energy found
YBr3 + HfBr4: no products of lower energy found